# Crystal structures (calculated, ±0.05 eV/atom)

SbN2Se2SF6
Space group P2_1/c (No. 14), 96 atoms in the conventional cell
Cell: a = 9.722 Å, b = 16.204 Å, c = 13.377 Å, β = 128.16 °
Sb ×4 at 0.0785 0.9342 0.3023
Sb ×4 at 0.6121 0.1506 0.8671
Se ×4 at 0.3367 0.3007 0.9640
Se ×4 at 0.3927 0.1128 0.0349
Se ×4 at 0.2264 0.1243 0.1083
Se ×4 at 0.8319 0.6882 0.9633
S ×4 at 0.5979 0.1061 0.3079
S ×4 at 0.9632 0.3142 0.7635
N ×4 at 0.4129 0.3830 0.7717
N ×4 at 0.9649 0.1815 0.3804
N ×4 at 0.8515 0.6939 0.2003
N ×4 at 0.5949 0.1027 0.1906
F ×4 at 0.4601 0.7184 0.7741
F ×4 at 0.8431 0.3505 0.4253
F ×4 at 0.7874 0.5050 0.0571
F ×4 at 0.3396 0.7550 0.0352
F ×4 at 0.1263 0.4887 0.2510
F ×4 at 0.9394 0.6372 0.6579
F ×4 at 0.3322 0.5837 0.4980
F ×4 at 0.4457 0.9426 0.2343
F ×4 at 0.6212 0.6575 0.6921
F ×4 at 0.0488 0.8598 0.3956
F ×4 at 0.7227 0.1243 0.6482
F ×4 at 0.9017 0.5063 0.2979
Volume 207.1 Å³ per formula unit, formation energy -1.211 eV/atom

CaLa2BiO6
Space group R-3 (No. 148), 30 atoms in the conventional cell
Cell: a = 6.083 Å, c = 14.857 Å
Ca ×3 at 0.6667 0.3333 0.8333
La ×6 at 0.6667 0.3333 0.5588
Bi ×3 at 0.3333 0.6667 0.6667
O ×18 at 0.7331 0.0364 0.9080
Volume 158.7 Å³ per formula unit, formation energy -2.730 eV/atom

CdHgS4
Space group C2 (No. 5), 12 atoms in the conventional cell
Cell: a = 5.187 Å, b = 11.289 Å, c = 5.483 Å, β = 117.73 °
Cd ×2 at 0.5000 0.8698 0.5000
Hg ×2 at 0.5000 0.6090 0.0000
S ×4 at 0.8061 0.0693 0.5142
S ×4 at 0.7925 0.8166 0.9874
Volume 142.1 Å³ per formula unit, formation energy -0.154 eV/atom

H26P6N7ClO19
Space group P1 (No. 1), 118 atoms in the conventional cell
Cell: a = 7.042 Å, b = 9.931 Å, c = 18.655 Å, α = 101.68 °, β = 90.80 °, γ = 106.78 °
P: neighbours 4 O at 1.45–1.66 Å
H: neighbours 0 to 1 N at 1.02–1.04 Å, 0 to 1 O at 0.97 Å
N: neighbours 0 to 4 H at 1.02–1.04 Å, 0 to 1 O at 1.35 Å
O: neighbours 0 to 2 P at 1.45–1.66 Å, 0 to 1 N at 1.35 Å, 0 to 2 H at 0.97 Å
Volume 609.8 Å³ per formula unit, formation energy -1.204 eV/atom

Cr8Co7
Space group P4_2nm (No. 102), 30 atoms in the conventional cell
Cell: a = 8.653 Å, c = 4.533 Å
Cr ×8 at 0.5363 0.1298 0.4993
Cr ×4 at 0.6035 0.3965 0.4984
Cr ×4 at 0.1792 0.8208 0.2481
Co ×8 at 0.0663 0.2606 0.5025
Co ×2 at 0.0000 0.0000 0.5026
Co ×4 at 0.8137 0.1863 0.7486
Volume 169.7 Å³ per formula unit, formation energy 0.134 eV/atom

Tm2TcZn
Space group Fm-3m (No. 225), 16 atoms in the conventional cell
Cell: a = 6.835 Å
Tm ×8 at 0.7500 0.2500 0.2500
Zn ×4 at 0.0000 0.5000 0.0000
Tc ×4 at 0.0000 0.5000 0.5000
Volume 79.8 Å³ per formula unit, formation energy -0.179 eV/atom

---

# Crystal structures (±3 kJ/mol per atom)

Ba2Zn2MnAs2O2
Space group I4/mmm (No. 139), 18 atoms in the conventional cell
Cell: a = 4.222 Å, c = 19.431 Å
Ba ×4 at 0.0000 0.0000 0.5893
Mn ×2 at 0.5000 0.5000 0.5000
Zn ×4 at 0.0000 0.5000 0.7500
As ×4 at 0.5000 0.5000 0.6736
O ×4 at 0.0000 0.5000 0.0000
Volume 173.2 Å³ per formula unit, formation energy -1398 kJ/mol

Na4Mn2C4SO16
Space group Fddd (No. 70), 216 atoms in the conventional cell, origin choice 2
Cell: a = 13.359 Å, b = 13.784 Å, c = 13.996 Å
Na ×16 at 0.6250 0.1250 0.9201
Na ×16 at 0.4146 0.1250 0.1250
Mn ×16 at 0.5000 0.5000 0.0000
C ×32 at 0.4645 0.2904 0.9687
S ×8 at 0.8750 0.8750 0.3750
O ×32 at 0.3925 0.2296 0.9852
O ×32 at 0.7245 0.9759 0.9014
O ×32 at 0.7240 0.6355 0.2737
O ×32 at 0.3105 0.8146 0.9368
Volume 322.1 Å³ per formula unit, formation energy -4706 kJ/mol

Sn2SiS4
Space group P2_1/c (No. 14), 28 atoms in the conventional cell
Cell: a = 8.141 Å, b = 8.279 Å, c = 11.141 Å, β = 117.33 °
Si ×4 at 0.7067 0.2852 0.5207
Sn ×4 at 0.4478 0.1590 0.6948
Sn ×4 at 0.0089 0.2598 0.8937
S ×4 at 0.6974 0.3835 0.6952
S ×4 at 0.7531 0.4626 0.3990
S ×4 at 0.4508 0.1770 0.3970
S ×4 at 0.9392 0.1321 0.5894
Volume 166.8 Å³ per formula unit, formation energy -428 kJ/mol